Crystal structures (computed, from a machine-learned potential, ±0.7 kcal/mol per atom)

Fe3F
Space group Immm (No. 71), 8 atoms in the conventional cell
Cell: a = 2.601 Å, b = 4.326 Å, c = 8.658 Å
Fe ×2; neighbours 2 F at 2.16 Å, 2 Fe at 2.60 Å
Fe ×4; neighbours 1 F at 1.99 Å, 6 Fe at 2.55–2.60 Å
F ×2; neighbours 4 Fe at 1.99–2.16 Å
Volume 48.7 Å³ per formula unit, formation energy -27 kcal/mol

FeF4
Space group C2/c (No. 15), 20 atoms in the conventional cell
Cell: a = 10.837 Å, b = 4.692 Å, c = 5.408 Å, β = 101.53 °
Fe ×4; neighbours 6 F at 1.70–1.95 Å
F ×8; neighbours 2 Fe at 1.87–1.95 Å
F ×8; neighbours 1 Fe at 1.70 Å
Volume 67.3 Å³ per formula unit, formation energy -222 kcal/mol

FeF3
Space group R-3c (No. 167), 24 atoms in the conventional cell
Cell: a = 5.084 Å, c = 13.329 Å
Fe ×6; neighbours 6 F at 1.92 Å
F ×18; neighbours 2 Fe at 1.92 Å
Volume 49.7 Å³ per formula unit, formation energy -238 kcal/mol